Crystal structures (calculated, ±1.2 kcal/mol per atom)

### ScPdHg2
Space group I4/mmm (No. 139), 8 atoms in the conventional cell
Cell: a = 4.290 Å, c = 7.939 Å
Sc ×2; neighbours 8 Hg at 2.92 Å, 4 Pd at 3.03 Å
Hg ×4; neighbours 4 Sc at 2.92 Å, 4 Pd at 2.92 Å, 4 Hg at 3.03 Å
Pd ×2; neighbours 8 Hg at 2.92 Å, 4 Sc at 3.03 Å
Volume 73.1 Å³ per formula unit, formation energy -53 kcal/mol
Same arrangement of atoms: LiPt2Ge, Ni2CuAl, PdPtCd2, CoRh2Sb

---

### Hg3Pd8Se9
Space group Pmmn (No. 59), 40 atoms in the conventional cell
Cell: a = 7.163 Å, b = 16.779 Å, c = 6.454 Å
Hg ×4; neighbours 3 Se at 2.58–3.42 Å
Hg ×2; neighbours 6 Se at 3.26–3.30 Å
Pd ×4; neighbours 5 Se at 2.49–2.63 Å
Pd ×8; neighbours 4 Se at 2.47–2.52 Å
Pd ×4; neighbours 5 Se at 2.48–2.99 Å
Se ×8; neighbours 4 Pd at 2.49–2.53 Å, 2 Hg at 3.30–3.42 Å
Se ×4; neighbours 3 Pd at 2.47–2.63 Å, 1 Hg at 2.58 Å
Se ×4; neighbours 4 Pd at 2.48 Å, 1 Hg at 3.26 Å
Se ×2; neighbours 6 Pd at 2.49–2.99 Å
Volume 387.9 Å³ per formula unit, formation energy -166 kcal/mol

---

### SmPdHg
Space group P-62m (No. 189), 9 atoms in the conventional cell
Cell: a = 7.670 Å, c = 3.800 Å
Sm ×3; neighbours 5 Pd at 3.02–3.04 Å, 6 Hg at 3.21–3.29 Å, 6 Sm at 3.80–4.07 Å
Hg ×3; neighbours 4 Pd at 2.79–2.85 Å, 6 Sm at 3.21–3.29 Å
Pd ×1; neighbours 6 Hg at 2.79 Å, 3 Sm at 3.04 Å
Pd ×2; neighbours 3 Hg at 2.85 Å, 6 Sm at 3.02 Å
Volume 64.5 Å³ per formula unit, formation energy -57 kcal/mol

---

### YPd2Hg
Space group Fm-3m (No. 225), 16 atoms in the conventional cell
Cell: a = 6.661 Å
Y ×4; neighbours 8 Pd at 2.88 Å, 6 Hg at 3.33 Å, 12 Y at 4.71 Å
Hg ×4; neighbours 8 Pd at 2.88 Å, 6 Y at 3.33 Å
Pd ×8; neighbours 4 Hg at 2.88 Å, 4 Y at 2.88 Å, 6 Pd at 3.33 Å
Volume 73.9 Å³ per formula unit, formation energy -73 kcal/mol
Same arrangement of atoms: AcRh2Pb, PmRh2Zn, LuTc2Re, YbRh2Sn

Crystal structures (±0.05 eV per atom)

Y2PdHg
Space group Amm2 (No. 38), 8 atoms in the conventional cell
Cell: a = 4.621 Å, b = 3.729 Å, c = 10.927 Å
Y ×2 at 0.0000 0.0000 0.6099
Y ×2 at 0.5000 0.0000 0.8921
Hg ×2 at 0.0000 0.5000 0.8326
Pd ×2 at 0.5000 0.5000 0.6672
Volume 94.2 Å³ per formula unit, formation energy -3.03 eV per formula unit

Pm3Hg
Space group I4/mmm (No. 139), 8 atoms in the conventional cell
Cell: a = 4.724 Å, c = 9.894 Å
Pm ×4 at 0.0000 0.5000 0.2500
Pm ×2 at 0.5000 0.5000 0.0000
Hg ×2 at 0.0000 0.0000 0.0000
Volume 110.4 Å³ per formula unit, formation energy -1.00 eV per formula unit

Pm3Hg
Space group P6_3/mmc (No. 194), 8 atoms in the conventional cell
Cell: a = 6.867 Å, c = 5.449 Å
Pm ×6 at 0.1743 0.3487 0.2500
Hg ×2 at 0.3333 0.6667 0.7500
Volume 111.3 Å³ per formula unit, formation energy -1.12 eV per formula unit

PmHg3
Space group Fm-3m (No. 225), 16 atoms in the conventional cell
Cell: a = 7.143 Å
Pm ×4 at 0.0000 0.0000 0.0000
Hg ×8 at 0.7500 0.2500 0.7500
Hg ×4 at 0.5000 0.5000 0.5000
Volume 91.1 Å³ per formula unit, formation energy -2.14 eV per formula unit